# Relaxed crystal structures (calculated, from a machine-learned potential, ±5 kJ/mol per atom)

NdCoIn5
Space group P4/mmm (No. 123), 7 atoms in the conventional cell
Cell: a = 4.548 Å, c = 7.467 Å
Nd ×1 at 0.0000 0.0000 0.0000; neighbours 12 In at 3.22–3.23 Å, 2 Co at 3.73 Å, 4 Nd at 4.55 Å
In ×1 at 0.5000 0.5000 0.0000; neighbours 4 Nd at 3.22 Å, 8 In at 3.23 Å
In ×4 at 0.5000 0.0000 0.6919; neighbours 2 Co at 2.69 Å, 7 In at 2.87–3.23 Å, 2 Nd at 3.23 Å
Co ×1 at 0.0000 0.0000 0.5000; neighbours 8 In at 2.69 Å, 2 Nd at 3.73 Å
Volume 154.4 Å³ per formula unit, formation energy −273 kJ/mol

Co2In2O7
Space group Fd-3m (No. 227), 88 atoms in the conventional cell, origin choice 2
Cell: a = 9.586 Å
In ×16 at 0.5000 0.0000 0.5000; neighbours 8 O at 2.08–2.35 Å
Co ×16 at 0.7500 0.7500 0.5000; neighbours 6 O at 1.86 Å
O ×8 at 0.6250 0.1250 0.6250; neighbours 4 In at 2.08 Å
O ×48 at 0.6699 0.8750 0.3750; neighbours 2 Co at 1.86 Å, 2 In at 2.35 Å
Volume 110.1 Å³ per formula unit, formation energy −1475 kJ/mol

# Crystal structures of CoIn3 (±7 meV/atom)

A) Cmmm, 81.6 Å³ per formula unit, energy above the lowest 76 meV/atom; a = 9.288 Å, b = 9.353 Å, c = 3.756 Å
   In (0.250, 0.750, 0.000): 2 Co at 2.54 Å, 8 In at 3.11 Å
   In (0.000, 0.653, 0.500): 2 Co at 2.69 Å, 7 In at 2.86–3.46 Å
   In (0.839, 0.000, 0.500): 4 Co at 2.74 Å, 7 In at 2.99–3.46 Å
   Co (0.000, 0.141, 0.000): 8 In at 2.54–2.74 Å, 1 Co at 2.64 Å
B) P4_2/mnm, 80.8 Å³ per formula unit, energy above the lowest 0 meV/atom; a = 6.782 Å, c = 7.029 Å
   In (0.500, 0.000, 0.000): 2 Co at 2.58 Å, 10 In at 3.09–3.51 Å
   In (0.654, 0.654, 0.256): 3 Co at 2.59–2.69 Å, 6 In at 2.96–3.43 Å
   Co (0.849, 0.849, 0.000): 8 In at 2.58–2.69 Å, 1 Co at 2.90 Å